# Crystal structures (computed, from a machine-learned potential, ±0.05 eV per atom)

Ag6Sn3N2S10
Space group Pna2_1 (No. 33), 84 atoms in the conventional cell
Cell: a = 13.042 Å, b = 6.598 Å, c = 22.135 Å
Ag ×4 at 0.3679 0.8079 0.9249
Ag ×4 at 0.7610 0.2227 0.6097
Ag ×4 at 0.0552 0.1942 0.8889
Ag ×4 at 0.4586 0.8088 0.6249
Ag ×4 at 0.4440 0.7313 0.0452
Ag ×4 at 0.8372 0.2406 0.4780
Sn ×4 at 0.0260 0.6812 0.7930
Sn ×4 at 0.5349 0.3124 0.7095
Sn ×4 at 0.2956 0.2672 0.0052
S ×4 at 0.4271 0.4747 0.9631
S ×4 at 0.8332 0.5233 0.5502
S ×4 at 0.2282 0.0595 0.9255
S ×4 at 0.6312 0.9477 0.5827
S ×4 at 0.2096 0.7732 0.6906
S ×4 at 0.6957 0.1275 0.7361
S ×4 at 0.9200 0.4937 0.7253
S ×4 at 0.4654 0.4770 0.7990
S ×4 at 0.0498 0.5693 0.8917
S ×4 at 0.4436 0.4323 0.6242
N ×4 at 0.1642 0.9788 0.6898
N ×4 at 0.6616 0.8757 0.7423
Volume 476.2 Å³ per formula unit, formation energy -1.85 eV per formula unit

AgSbN2
Space group R-3m (No. 166), 12 atoms in the conventional cell
Cell: a = 3.173 Å, c = 18.973 Å
Ag ×3 at 0.3333 0.6667 0.1667
Sb ×3 at 0.0000 0.0000 0.0000
N ×6 at 0.3333 0.6667 0.2771
Volume 55.2 Å³ per formula unit, formation energy 2.01 eV per formula unit